## Lowest-energy products of mixtures of solids, 0 K (computed)

LiCl + Nb: no products of lower energy found

BF3 + Ag: no products of lower energy found

KI + TlI: no products of lower energy found